## Relaxed crystal structures (calculated, from a machine-learned potential, ±0.07 eV/atom)

TiPd2Al
Space group P4/mmm (No. 123), 4 atoms in the conventional cell
Cell: a = 2.882 Å, c = 7.032 Å
Ti ×1 at 0.0000 0.0000 0.5000; neighbours 8 Pd at 2.80 Å, 4 Ti at 2.88 Å
Al ×1 at 0.0000 0.0000 0.0000; neighbours 8 Pd at 2.58 Å, 4 Al at 2.88 Å
Pd ×2 at 0.5000 0.5000 0.2259; neighbours 4 Al at 2.58 Å, 4 Ti at 2.80 Å, 5 Pd at 2.88–3.18 Å
Volume 58.4 Å³ per formula unit, formation energy -0.753 eV/atom
Same arrangement of atoms: MgSc2Ru, Pt2ZnCd

---

Tm4Pd9Al24
Space group P-1 (No. 2), 37 atoms in the conventional cell
Cell: a = 7.457 Å, b = 7.457 Å, c = 13.031 Å, α = 79.04 °, β = 84.52 °, γ = 60.13 °
Tm ×2 at 0.8322 0.5628 0.8079; neighbours 11 Al at 3.04–3.18 Å, 6 Pd at 3.27–3.50 Å, 3 Tm at 4.27–4.33 Å
Tm ×2 at 0.5007 0.2321 0.8079; neighbours 11 Al at 3.04–3.18 Å, 6 Pd at 3.26–3.50 Å, 3 Tm at 4.27–4.33 Å
Al ×2 at 0.1664 0.5171 0.9444; neighbours 3 Pd at 2.52–2.59 Å, 5 Al at 2.73–2.86 Å, 3 Tm at 3.04–3.17 Å
Al ×2 at 0.1668 0.9794 0.5615; neighbours 4 Pd at 2.55–2.74 Å, 6 Al at 2.81–2.94 Å
Al ×2 at 0.8335 0.6466 0.5593; neighbours 4 Pd at 2.53–2.66 Å, 6 Al at 2.88–2.93 Å, 1 Tm at 3.18 Å
Al ×2 at 0.8344 0.3835 0.3296; neighbours 3 Pd at 2.50–2.53 Å, 5 Al at 2.81–2.89 Å, 2 Tm at 3.07 Å
Al ×2 at 0.4942 0.9436 0.6706; neighbours 3 Pd at 2.50–2.53 Å, 5 Al at 2.82–2.89 Å, 2 Tm at 3.07 Å
Al ×2 at 0.8394 0.2701 0.6699; neighbours 3 Pd at 2.51–2.53 Å, 5 Al at 2.81–2.88 Å, 2 Tm at 3.06 Å
Al ×2 at 0.5016 0.8520 0.9443; neighbours 3 Pd at 2.52–2.60 Å, 5 Al at 2.73–2.86 Å, 3 Tm at 3.04–3.17 Å
Al ×2 at 0.8315 0.1842 0.9528; neighbours 3 Pd at 2.55–2.62 Å, 5 Al at 2.78–2.82 Å, 2 Tm at 3.09 Å
Al ×2 at 0.4999 0.6866 0.4408; neighbours 4 Pd at 2.53–2.66 Å, 6 Al at 2.88–2.93 Å, 1 Tm at 3.18 Å
Al ×2 at 0.8357 0.8965 0.1834; neighbours 2 Pd at 2.49–2.55 Å, 6 Al at 2.67–2.85 Å, 2 Tm at 3.06–3.09 Å
Al ×2 at 0.3712 0.6902 0.8154; neighbours 2 Pd at 2.48–2.55 Å, 6 Al at 2.68–2.83 Å, 2 Tm at 3.07 Å
Al ×2 at 0.9569 0.8967 0.8164; neighbours 2 Pd at 2.49–2.55 Å, 6 Al at 2.67–2.85 Å, 2 Tm at 3.05–3.08 Å
Pd ×2 at 0.5081 0.6122 0.6387; neighbours 8 Al at 2.48–2.74 Å, 2 Tm at 3.26 Å
Pd ×2 at 0.8286 0.8286 0.0000; neighbours 8 Al at 2.52–2.62 Å, 4 Tm at 3.46–3.50 Å
Pd ×2 at 0.8329 0.7050 0.3615; neighbours 8 Al at 2.49–2.73 Å, 2 Tm at 3.28 Å
Pd ×2 at 0.8254 0.9536 0.6380; neighbours 8 Al at 2.49–2.73 Å, 2 Tm at 3.29 Å
Pd ×1 at 0.5000 0.5000 0.0000; neighbours 8 Al at 2.55–2.59 Å, 4 Tm at 3.49 Å
Volume 617.0 Å³ per formula unit, formation energy -0.743 eV/atom

---

UPd5Al2
Space group I4/mmm (No. 139), 16 atoms in the conventional cell
Cell: a = 4.154 Å, c = 14.569 Å
U ×2 at 0.5000 0.5000 0.5000; neighbours 12 Pd at 2.94 Å, 2 Al at 3.70 Å, 4 U at 4.15 Å
Al ×4 at 0.0000 0.0000 0.2540; neighbours 8 Pd at 2.55–2.62 Å, 4 Al at 2.94 Å, 1 U at 3.70 Å
Pd ×8 at 0.5000 0.0000 0.3560; neighbours 4 Al at 2.55–2.62 Å, 7 Pd at 2.94–3.09 Å, 2 U at 2.95 Å
Pd ×2 at 0.5000 0.5000 0.0000; neighbours 4 U at 2.94 Å, 8 Pd at 2.95 Å
Volume 125.7 Å³ per formula unit, formation energy -0.820 eV/atom
Same arrangement of atoms: LuPd5Al2, YPd5Al2, NpPd5Al2, PuPd5Al2

---

YPd5Al2
Space group I4/mmm (No. 139), 16 atoms in the conventional cell
Cell: a = 4.101 Å, c = 14.611 Å
Y ×2 at 0.5000 0.5000 0.5000; neighbours 12 Pd at 2.90–2.94 Å, 2 Al at 3.71 Å, 4 Y at 4.10 Å
Al ×4 at 0.0000 0.0000 0.7462; neighbours 8 Pd at 2.53–2.60 Å, 4 Al at 2.90 Å, 1 Y at 3.71 Å
Pd ×2 at 0.0000 0.0000 0.5000; neighbours 4 Y at 2.90 Å, 8 Pd at 2.94 Å
Pd ×8 at 0.5000 0.0000 0.8557; neighbours 4 Al at 2.53–2.60 Å, 7 Pd at 2.90–3.09 Å, 2 Y at 2.94 Å
Volume 122.9 Å³ per formula unit, formation energy -0.987 eV/atom
Same arrangement of atoms: NpPd5Al2, UPd5Al2, PuPd5Al2, LuPd5Al2

---

Y2Pd3Al9
Space group Cmcm (No. 63), 56 atoms in the conventional cell
Cell: a = 13.082 Å, b = 7.636 Å, c = 9.422 Å
Y ×8 at 0.6607 0.8328 0.7500; neighbours 11 Al at 3.04–3.19 Å, 6 Pd at 3.41–3.47 Å, 3 Y at 4.20–4.48 Å
Al ×4 at 0.5000 0.1310 0.7500; neighbours 2 Pd at 2.56 Å, 6 Al at 2.74 Å, 2 Y at 3.10 Å
Al ×16 at 0.3326 0.1681 0.5771; neighbours 3 Pd at 2.56–2.64 Å, 5 Al at 2.74–2.95 Å, 3 Y at 3.04–3.08 Å
Al ×8 at 0.5000 0.3333 0.0557; neighbours 3 Pd at 2.60–2.64 Å, 5 Al at 2.75–2.85 Å, 2 Y at 3.06 Å
Al ×8 at 0.3954 0.4440 0.7500; neighbours 2 Pd at 2.55 Å, 6 Al at 2.74–2.85 Å, 2 Y at 3.06–3.19 Å
Pd ×8 at 0.6722 0.5000 0.5000; neighbours 8 Al at 2.55–2.64 Å, 4 Y at 3.46 Å
Pd ×4 at 0.5000 0.0000 0.5000; neighbours 8 Al at 2.56–2.64 Å, 4 Y at 3.41 Å
Volume 235.3 Å³ per formula unit, formation energy -0.730 eV/atom

---

YPd2Al
Space group P6_3/mmc (No. 194), 8 atoms in the conventional cell
Cell: a = 4.323 Å, c = 9.061 Å
Y ×2 at 0.3333 0.6667 0.2500; neighbours 8 Pd at 2.94–2.98 Å, 6 Al at 3.37 Å, 6 Y at 4.32 Å
Al ×2 at 0.0000 0.0000 0.5000; neighbours 6 Pd at 2.60 Å, 6 Y at 3.37 Å
Pd ×4 at 0.3333 0.6667 0.9216; neighbours 3 Al at 2.60 Å, 4 Pd at 2.87–3.11 Å, 4 Y at 2.94–2.98 Å
Volume 73.3 Å³ per formula unit, formation energy -0.973 eV/atom
Same arrangement of atoms: LaPd2In, TbPt2In, TbPt2Sn, GdPt2In

---

YPdAl
Space group P-62m (No. 189), 9 atoms in the conventional cell
Cell: a = 7.244 Å, c = 3.869 Å
Y ×3 at 0.4150 0.4150 0.0000; neighbours 5 Pd at 2.91–3.01 Å, 6 Al at 3.15–3.25 Å, 6 Y at 3.78–3.87 Å
Al ×3 at 0.0000 0.2418 0.5000; neighbours 4 Pd at 2.61–2.81 Å, 6 Y at 3.15–3.25 Å
Pd ×2 at 0.6667 0.3333 0.5000; neighbours 3 Al at 2.81 Å, 6 Y at 2.91 Å
Pd ×1 at 0.0000 0.0000 0.0000; neighbours 6 Al at 2.61 Å, 3 Y at 3.01 Å
Volume 58.6 Å³ per formula unit, formation energy -0.909 eV/atom
Same arrangement of atoms: NdPdZn

---

Pd2ZnAl
Space group Imm2 (No. 44), 8 atoms in the conventional cell
Cell: a = 2.912 Å, b = 7.858 Å, c = 5.028 Å
Al ×2 at 0.0000 0.0000 0.8365; neighbours 6 Pd at 2.55–2.62 Å, 4 Zn at 2.86–2.95 Å, 2 Al at 2.91 Å
Zn ×2 at 0.5000 0.0000 0.3268; neighbours 6 Pd at 2.57–2.61 Å, 4 Al at 2.86–2.95 Å, 2 Zn at 2.91 Å
Pd ×4 at 0.5000 0.7562 0.6683; neighbours 3 Al at 2.55–2.62 Å, 3 Zn at 2.57–2.61 Å, 6 Pd at 2.91 Å
Volume 57.5 Å³ per formula unit, formation energy -0.651 eV/atom